# Crystal structures (computed, from a machine-learned potential, ±1.2 kcal/mol per atom)

NdB2C2
Space group P4/mbm (No. 127), 10 atoms in the conventional cell
Cell: a = 5.361 Å, c = 3.744 Å
Nd ×2 at 0.0000 0.0000 0.0000; neighbours 8 C at 2.75 Å, 8 B at 2.80 Å, 6 Nd at 3.74–3.79 Å
B ×4 at 0.3622 0.8622 0.5000; neighbours 3 C at 1.52–1.61 Å, 4 Nd at 2.80 Å
C ×4 at 0.6612 0.8388 0.5000; neighbours 3 B at 1.52–1.61 Å, 4 Nd at 2.75 Å
Volume 53.8 Å³ per formula unit, formation energy -63 kcal/mol
Same arrangement of atoms: LaB2C2, CeB2C2, SmB2C2, HoB2C2

Nd10B9C12
Space group P4_12_12 (No. 92), 124 atoms in the conventional cell
Cell: a = 8.332 Å, c = 25.012 Å
Nd ×8 at 0.3977 0.0910 0.2087; neighbours 6 C at 2.54–2.86 Å, 5 B at 2.78–3.16 Å, 10 Nd at 3.58–4.05 Å
Nd ×8 at 0.8057 0.9064 0.1965; neighbours 8 C at 2.57–3.33 Å, 5 B at 2.69–3.12 Å, 9 Nd at 3.58–4.32 Å
Nd ×8 at 0.5090 0.6039 0.8103; neighbours 6 C at 2.59–2.86 Å, 5 B at 2.77–3.17 Å, 10 Nd at 3.30–4.83 Å
Nd ×8 at 0.2007 0.7068 0.1790; neighbours 6 B at 2.65–3.05 Å, 6 C at 2.66–3.14 Å, 10 Nd at 3.65–4.83 Å
Nd ×8 at 0.1890 0.4898 0.4183; neighbours 6 C at 2.56–3.32 Å, 5 B at 2.73–3.13 Å, 10 Nd at 3.62–4.05 Å
B ×8 at 0.0998 0.8038 0.4083; neighbours 1 C at 1.51 Å, 1 B at 1.64 Å, 5 Nd at 2.71–2.97 Å
B ×8 at 0.5053 0.3754 0.8916; neighbours 1 C at 1.48 Å, 1 B at 1.64 Å, 6 Nd at 2.73–3.10 Å
B ×8 at 0.6314 0.1357 0.1165; neighbours 2 C at 1.45 Å, 6 Nd at 2.80–3.12 Å
B ×8 at 0.2051 0.2894 0.5242; neighbours 1 C at 1.47 Å, 1 B at 1.57 Å, 6 Nd at 2.77–3.17 Å
B ×4 at 0.9138 0.0862 0.7500; neighbours 2 C at 1.48 Å, 6 Nd at 2.65–3.16 Å
C ×8 at 0.1868 0.3015 0.5826; neighbours 2 B at 1.45–1.47 Å, 5 Nd at 2.69–3.33 Å
C ×8 at 0.6938 0.0074 0.4339; neighbours 1 C at 1.35 Å, 5 Nd at 2.56–2.69 Å
C ×8 at 0.8988 0.6091 0.1900; neighbours 1 B at 1.45 Å, 5 Nd at 2.54–2.66 Å
C ×8 at 0.2112 0.9132 0.0318; neighbours 1 C at 1.37 Å, 1 B at 1.51 Å, 6 Nd at 2.74–3.24 Å
C ×8 at 0.0090 0.0960 0.7999; neighbours 2 B at 1.48 Å, 5 Nd at 2.57–3.01 Å
C ×8 at 0.2837 0.9733 0.9868; neighbours 2 C at 1.35–1.37 Å, 6 Nd at 2.65–3.32 Å
Volume 434.1 Å³ per formula unit, formation energy -308 kcal/mol
Same arrangement of atoms: La10B9C12

---

# Crystal structures (±0.05 eV/atom)

Nd25B14C26
Space group P2_1/c (No. 14), 130 atoms in the conventional cell
Cell: a = 8.414 Å, b = 8.376 Å, c = 30.294 Å, β = 106.08 °
Nd ×4 at 0.9108 0.7964 0.0208; neighbours 6 C at 2.60–3.12 Å, 4 B at 2.81–3.51 Å, 10 Nd at 3.65–4.64 Å
Nd ×4 at 0.0946 0.8170 0.1943; neighbours 5 C at 2.42–2.72 Å, 3 B at 2.70–3.46 Å, 11 Nd at 3.42–4.78 Å
Nd ×4 at 0.7099 0.6055 0.2097; neighbours 6 C at 2.63–2.71 Å, 4 B at 3.27–3.51 Å, 12 Nd at 3.68–3.90 Å
Nd ×4 at 0.9166 0.5153 0.1131; neighbours 7 C at 2.53–3.36 Å, 3 B at 2.77–3.29 Å, 10 Nd at 3.55–3.87 Å
Nd ×4 at 0.0932 0.7075 0.3029; neighbours 6 C at 2.42–3.34 Å, 3 B at 2.67–3.36 Å, 11 Nd at 3.42–4.81 Å
Nd ×4 at 0.3102 0.7119 0.1146; neighbours 5 C at 2.63–2.72 Å, 4 B at 2.79–3.21 Å, 11 Nd at 3.51–4.85 Å
Nd ×2 at 0.5000 0.0000 0.0000; neighbours 4 C at 2.67–2.89 Å, 6 B at 2.72–3.00 Å, 10 Nd at 3.53–4.85 Å
Nd ×4 at 0.3032 0.5968 0.0014; neighbours 5 C at 2.60–2.77 Å, 5 B at 2.77–3.12 Å, 10 Nd at 3.55–4.86 Å
Nd ×4 at 0.4907 0.0107 0.1999; neighbours 6 C at 2.35–3.16 Å, 3 B at 2.62–3.43 Å, 11 Nd at 3.30–4.78 Å
Nd ×4 at 0.1070 0.1021 0.1072; neighbours 6 C at 2.62–3.02 Å, 4 B at 2.74–3.29 Å, 11 Nd at 3.58–4.78 Å
Nd ×4 at 0.7140 0.9017 0.1144; neighbours 6 C at 2.64–3.16 Å, 3 B at 2.69–3.03 Å, 11 Nd at 3.51–4.86 Å
Nd ×4 at 0.7049 0.8935 0.3033; neighbours 6 C at 2.42–3.31 Å, 3 B at 2.67–3.56 Å, 11 Nd at 3.30–4.81 Å
Nd ×4 at 0.4865 0.8061 0.3889; neighbours 5 C at 2.60–2.64 Å, 4 B at 3.05–3.20 Å, 12 Nd at 3.64–4.64 Å
B ×4 at 0.3561 0.9923 0.0700; neighbours 1 C at 1.45 Å, 1 B at 1.59 Å, 6 Nd at 2.72–3.51 Å
B ×4 at 0.7812 0.1694 0.0658; neighbours 2 C at 1.45 Å, 6 Nd at 2.74–3.29 Å
B ×4 at 0.6032 0.6287 0.0696; neighbours 2 C at 1.45–1.47 Å, 6 Nd at 2.69–3.21 Å
B ×4 at 0.1466 0.4327 0.0649; neighbours 2 C at 1.45 Å, 6 Nd at 2.81–3.20 Å
B ×4 at 0.0949 0.4552 0.2493; neighbours 2 C at 1.46 Å, 8 Nd at 2.67–3.46 Å
B ×4 at 0.6025 0.2680 0.2474; neighbours 2 C at 1.46 Å, 8 Nd at 2.62–3.56 Å
B ×4 at 0.2279 0.9158 0.0267; neighbours 1 C at 1.49 Å, 1 B at 1.59 Å, 6 Nd at 2.72–3.29 Å
C ×4 at 0.4218 0.0110 0.1192; neighbours 1 B at 1.45 Å, 5 Nd at 2.35–2.68 Å
C ×4 at 0.1890 0.8920 0.9761; neighbours 2 B at 1.46–1.49 Å, 5 Nd at 2.67–3.12 Å
C ×4 at 0.6024 0.3095 0.2006; neighbours 1 B at 1.46 Å, 5 Nd at 2.61–2.73 Å
C ×4 at 0.6280 0.6832 0.0258; neighbours 1 B at 1.47 Å, 6 Nd at 2.60–3.36 Å
C ×4 at 0.6098 0.6019 0.1174; neighbours 1 B at 1.45 Å, 5 Nd at 2.60–2.72 Å
C ×4 at 0.2183 0.4063 0.1136; neighbours 1 B at 1.45 Å, 5 Nd at 2.42–2.70 Å
C ×4 at 0.0077 0.8020 0.1112; neighbours 6 Nd at 2.42–2.66 Å
C ×4 at 0.8047 0.6086 0.3027; neighbours 6 Nd at 2.53–2.71 Å
C ×4 at 0.4065 0.7086 0.2080; neighbours 1 B at 1.46 Å, 6 Nd at 2.66–3.16 Å
C ×4 at 0.0042 0.5091 0.2034; neighbours 1 B at 1.46 Å, 6 Nd at 2.63–3.34 Å
C ×4 at 0.0263 0.4917 0.0238; neighbours 1 C at 1.40 Å, 1 B at 1.46 Å, 5 Nd at 2.72–3.10 Å
C ×4 at 0.1944 0.4069 0.2948; neighbours 1 B at 1.46 Å, 6 Nd at 2.64–3.31 Å
C ×4 at 0.8117 0.2108 0.1140; neighbours 1 B at 1.45 Å, 5 Nd at 2.42–2.72 Å
Volume 1025.6 Å³ per formula unit, formation energy -0.427 eV/atom

PrNi2B2C
Space group I4/mmm (No. 139), 12 atoms in the conventional cell
Cell: a = 3.681 Å, c = 10.010 Å
Pr ×2 at 0.0000 0.0000 0.0000; neighbours 4 C at 2.60 Å, 10 B at 3.00–3.52 Å, 8 Ni at 3.11 Å, 4 Pr at 3.68 Å
Ni ×4 at 0.5000 0.0000 0.7500; neighbours 4 B at 2.10 Å, 4 Ni at 2.60 Å, 4 Pr at 3.11 Å
B ×4 at 0.0000 0.0000 0.6486; neighbours 1 C at 1.49 Å, 4 Ni at 2.10 Å, 5 Pr at 3.00–3.52 Å
C ×2 at 0.0000 0.0000 0.5000; neighbours 2 B at 1.49 Å, 4 Pr at 2.60 Å
Volume 67.8 Å³ per formula unit, formation energy -0.488 eV/atom

SmNi2B2C
Space group I4/mmm (No. 139), 12 atoms in the conventional cell
Cell: a = 3.601 Å, c = 10.216 Å
Sm ×2 at 0.5000 0.5000 0.5000; neighbours 4 C at 2.55 Å, 8 B at 2.95 Å, 8 Ni at 3.12 Å, 4 Sm at 3.60 Å
Ni ×4 at 0.0000 0.5000 0.2500; neighbours 4 B at 2.09 Å, 4 Ni at 2.55 Å, 4 Sm at 3.12 Å
B ×4 at 0.0000 0.0000 0.3546; neighbours 1 C at 1.49 Å, 4 Ni at 2.09 Å, 4 Sm at 2.95 Å
C ×2 at 0.5000 0.5000 0.0000; neighbours 2 B at 1.49 Å, 4 Sm at 2.55 Å
Volume 66.2 Å³ per formula unit, formation energy -0.511 eV/atom

TbNi2B2C
Space group I4/mmm (No. 139), 12 atoms in the conventional cell
Cell: a = 3.539 Å, c = 10.382 Å
Tb ×2 at 0.0000 0.0000 0.0000; neighbours 4 C at 2.50 Å, 8 B at 2.91 Å, 8 Ni at 3.14 Å, 4 Tb at 3.54 Å
Ni ×4 at 0.5000 0.0000 0.7500; neighbours 4 B at 2.09 Å, 4 Ni at 2.50 Å, 4 Tb at 3.14 Å
B ×4 at 0.5000 0.5000 0.8571; neighbours 1 C at 1.48 Å, 4 Ni at 2.09 Å, 4 Tb at 2.91 Å
C ×2 at 0.5000 0.5000 0.0000; neighbours 2 B at 1.48 Å, 4 Tb at 2.50 Å
Volume 65.0 Å³ per formula unit, formation energy -0.528 eV/atom